Relaxed crystal structures (computed, ±0.03 eV per atom)

Mn12O7F17
Space group P1 (No. 1), 36 atoms in the conventional cell
Cell: a = 4.669 Å, b = 5.578 Å, c = 15.672 Å, α = 90.48 °, β = 90.16 °, γ = 94.67 °
Mn ×1 at 0.0141 0.8514 0.5905; neighbours 3 O at 1.89 Å, 3 F at 1.97–2.30 Å
Mn ×1 at 0.0171 0.1476 0.7556; neighbours 2 O at 1.82–1.97 Å, 4 F at 1.97–2.11 Å
Mn ×1 at 0.0047 0.8366 0.9147; neighbours 2 O at 1.87–1.94 Å, 4 F at 1.93–2.19 Å
Mn ×1 at 0.0099 0.8433 0.2513; neighbours 2 O at 1.87–1.89 Å, 4 F at 1.96–2.19 Å
Mn ×1 at 0.0270 0.1804 0.4303; neighbours 5 F at 2.02–2.22 Å, 1 O at 2.08 Å
Mn ×1 at 0.0254 0.1759 0.0928; neighbours 5 F at 2.01–2.22 Å, 1 O at 2.09 Å
Mn ×1 at 0.5271 0.6790 0.4078; neighbours 5 F at 2.01–2.19 Å, 1 O at 2.10 Å
Mn ×1 at 0.5205 0.6715 0.0710; neighbours 5 F at 2.01–2.19 Å, 1 O at 2.10 Å
Mn ×1 at 0.4915 0.6983 0.7362; neighbours 4 F at 2.00–2.53 Å, 2 O at 2.01–2.06 Å
Mn ×1 at 0.5150 0.3398 0.9098; neighbours 2 O at 1.89–1.94 Å, 4 F at 1.99–2.11 Å
Mn ×1 at 0.5017 0.3550 0.5849; neighbours 2 O at 1.86 Å, 4 F at 1.98–2.14 Å
Mn ×1 at 0.5103 0.3423 0.2489; neighbours 2 O at 1.87 Å, 4 F at 1.96–2.21 Å
O ×1 at 0.1789 0.9046 0.6998; neighbours 3 Mn at 1.82–2.01 Å
O ×1 at 0.2283 0.1045 0.8623; neighbours 3 Mn at 1.94–1.97 Å
O ×1 at 0.2457 0.1096 0.5418; neighbours 3 Mn at 1.86–2.08 Å
O ×1 at 0.2443 0.1023 0.2051; neighbours 3 Mn at 1.87–2.09 Å
O ×1 at 0.7489 0.5955 0.9599; neighbours 3 Mn at 1.87–2.10 Å
O ×1 at 0.7265 0.6188 0.6304; neighbours 3 Mn at 1.87–2.06 Å
O ×1 at 0.7428 0.6060 0.2944; neighbours 3 Mn at 1.87–2.10 Å
F ×1 at 0.2069 0.8818 0.3618; neighbours 3 Mn at 1.96–2.20 Å
F ×1 at 0.2090 0.8805 0.0237; neighbours 3 Mn at 1.96–2.20 Å
F ×1 at 0.2699 0.6006 0.8542; neighbours 3 Mn at 2.10–2.17 Å
F ×1 at 0.2578 0.3957 0.6873; neighbours 3 Mn at 1.99–2.07 Å
F ×1 at 0.2517 0.6006 0.5185; neighbours 3 Mn at 2.14–2.19 Å
F ×1 at 0.2767 0.3886 0.3504; neighbours 3 Mn at 1.96–2.11 Å
F ×1 at 0.2515 0.5999 0.1833; neighbours 3 Mn at 2.12–2.21 Å
F ×1 at 0.2768 0.3808 0.0131; neighbours 3 Mn at 1.99–2.10 Å
F ×1 at 0.7482 0.3658 0.8040; neighbours 3 Mn at 1.97–2.53 Å
F ×1 at 0.7037 0.3814 0.4742; neighbours 3 Mn at 1.98–2.18 Å
F ×1 at 0.7019 0.3760 0.1379; neighbours 3 Mn at 1.96–2.19 Å
F ×1 at 0.7510 0.8838 0.8199; neighbours 3 Mn at 1.93–2.11 Å
F ×1 at 0.7845 0.8884 0.4862; neighbours 3 Mn at 1.97–2.11 Å
F ×1 at 0.7445 0.1271 0.6562; neighbours 3 Mn at 2.00–2.30 Å
F ×1 at 0.7504 0.0983 0.9787; neighbours 3 Mn at 2.11–2.22 Å
F ×1 at 0.7789 0.8843 0.1479; neighbours 3 Mn at 1.97–2.11 Å
F ×1 at 0.7569 0.1041 0.3151; neighbours 3 Mn at 2.11–2.22 Å
Volume 406.8 Å³ per formula unit, formation energy −92.07 eV per formula unit

Na8ZnSi5Ge3SO24
Space group P1 (No. 1), 126 atoms in the conventional cell
Cell: a = 8.710 Å, b = 8.746 Å, c = 21.369 Å, α = 89.29 °, β = 87.24 °, γ = 60.37 °
Na: neighbours 6 to 8 O at 2.18–3.03 Å
Zn: neighbours 4 to 6 O at 1.90–2.33 Å
Si: neighbours 4 O at 1.57–1.75 Å
Ge: neighbours 4 to 6 O at 1.73–2.04 Å
S: neighbours 4 O at 1.45–1.50 Å
O: neighbours 0 to 1 S at 1.45–1.50 Å, 0 to 1 Zn at 1.90–2.33 Å, 1 to 4 Na at 2.18–3.03 Å, 0 to 1 Si at 1.57–1.75 Å, 0 to 1 Ge at 1.73–2.04 Å
Volume 471.1 Å³ per formula unit, formation energy −101.03 eV per formula unit

Li2FeCSO7
Space group P2_1/m (No. 11), 24 atoms in the conventional cell
Cell: a = 4.845 Å, b = 6.330 Å, c = 8.941 Å, β = 96.92 °
Li ×4 at 0.7113 0.4841 0.8261; neighbours 4 O at 1.97–2.09 Å
Fe ×2 at 0.2654 0.2500 0.6462; neighbours 6 O at 2.05–2.23 Å
C ×2 at 0.2202 0.2500 0.9291; neighbours 3 O at 1.26–1.30 Å
S ×2 at 0.2516 0.7500 0.5944; neighbours 4 O at 1.46–1.48 Å
O ×2 at 0.8140 0.7500 0.9330; neighbours 1 C at 1.26 Å, 2 Li at 1.97 Å
O ×2 at 0.4637 0.2500 0.8842; neighbours 1 C at 1.29 Å, 2 Li at 2.01 Å, 1 Fe at 2.23 Å
O ×2 at 0.0097 0.2500 0.8233; neighbours 1 C at 1.30 Å, 2 Li at 2.07 Å, 1 Fe at 2.13 Å
O ×4 at 0.3533 0.9360 0.6835; neighbours 1 S at 1.47 Å, 1 Fe at 2.05 Å, 1 Li at 2.09 Å
O ×2 at 0.6479 0.2500 0.5530; neighbours 1 S at 1.46 Å, 1 Fe at 2.12 Å
O ×2 at 0.9447 0.7500 0.5720; neighbours 1 S at 1.48 Å, 1 Fe at 2.09 Å
Volume 136.1 Å³ per formula unit, formation energy −22.07 eV per formula unit

CuTbSe2
Space group P2_1/c (No. 14), 16 atoms in the conventional cell
Cell: a = 6.584 Å, b = 7.271 Å, c = 6.991 Å, β = 96.87 °
Tb ×4 at 0.6965 0.4554 0.8017; neighbours 7 Se at 2.87–3.08 Å
Cu ×4 at 0.9230 0.6596 0.4517; neighbours 4 Se at 2.42–2.55 Å
Se ×4 at 0.4285 0.2250 0.0010; neighbours 1 Cu at 2.42 Å, 4 Tb at 2.87–2.93 Å
Se ×4 at 0.1007 0.6100 0.7833; neighbours 3 Cu at 2.43–2.55 Å, 3 Tb at 2.91–3.08 Å
Volume 83.1 Å³ per formula unit, formation energy −5.90 eV per formula unit

---

Relaxed crystal structures (±0.05 eV/atom)

BaSrInSbO6
Space group F-43m (No. 216), 40 atoms in the conventional cell
Cell: a = 8.164 Å
Ba ×4 at 0.2500 0.7500 0.2500; neighbours 12 O at 2.89 Å
Sr ×4 at 0.7500 0.7500 0.2500; neighbours 12 O at 2.89 Å
In ×4 at 0.5000 0.5000 0.0000; neighbours 6 O at 2.12 Å
Sb ×4 at 0.5000 0.5000 0.5000; neighbours 6 O at 1.96 Å
O ×24 at 0.2594 0.0000 0.0000; neighbours 1 Sb at 1.96 Å, 1 In at 2.12 Å, 2 Sr at 2.89 Å, 2 Ba at 2.89 Å
Volume 136.0 Å³ per formula unit, formation energy -2.497 eV/atom
Same arrangement of atoms: CaEuInFeO6, KLaDyMnO6, KZnNdWO6, NaCaTbFeO6

ZnCr4O8
Space group C2/m (No. 12), 26 atoms in the conventional cell
Cell: a = 10.025 Å, b = 5.744 Å, c = 5.896 Å, β = 124.27 °
Zn ×2 at 0.0000 0.5000 0.0000; neighbours 6 O at 2.14–2.16 Å
Cr ×4 at 0.7500 0.2500 0.5000; neighbours 6 O at 1.89–1.94 Å
Cr ×2 at 0.5000 0.0000 0.5000; neighbours 6 O at 1.95 Å
Cr ×2 at 0.5000 0.5000 0.5000; neighbours 6 O at 2.00 Å
O ×8 at 0.9822 0.7441 0.7106; neighbours 3 Cr at 1.93–2.00 Å, 1 Zn at 2.14 Å
O ×4 at 0.7586 0.0000 0.2879; neighbours 3 Cr at 1.94–2.00 Å, 1 Zn at 2.16 Å
O ×4 at 0.7338 0.0000 0.6920; neighbours 3 Cr at 1.89–1.95 Å
Volume 140.3 Å³ per formula unit, formation energy -1.984 eV/atom

TiCuAu2
Space group I4/mmm (No. 139), 8 atoms in the conventional cell
Cell: a = 4.437 Å, c = 6.247 Å
Ti ×2 at 0.5000 0.5000 0.0000; neighbours 8 Au at 2.71 Å, 6 Cu at 3.12 Å
Cu ×2 at 0.5000 0.5000 0.5000; neighbours 8 Au at 2.71 Å, 6 Ti at 3.12 Å
Au ×4 at 0.5000 0.0000 0.7500; neighbours 4 Cu at 2.71 Å, 4 Ti at 2.71 Å, 6 Au at 3.12 Å
Volume 61.5 Å³ per formula unit, formation energy -0.274 eV/atom
Same arrangement of atoms: Mg2PdIn, MgScTl2